Relaxed crystal structures (calculated, ±0.03 eV/atom)

### LiMg14CrO16
Space group P4/mmm (No. 123), 32 atoms in the conventional cell
Cell: a = 8.374 Å, c = 4.159 Å
Li ×1 at 0.5000 0.5000 0.0000
Mg ×2 at 0.5000 0.0000 0.0000
Mg ×4 at 0.5000 0.7424 0.5000
Mg ×4 at 0.0000 0.7452 0.5000
Mg ×4 at 0.7431 0.7431 0.0000
Cr ×1 at 0.0000 0.0000 0.0000
O ×4 at 0.7601 0.5000 0.0000
O ×4 at 0.7614 0.0000 0.0000
O ×4 at 0.7518 0.7518 0.5000
O ×1 at 0.5000 0.5000 0.5000
O ×2 at 0.5000 0.0000 0.5000
O ×1 at 0.0000 0.0000 0.5000
Volume 291.6 Å³ per formula unit, formation energy -3.014 eV/atom
Same arrangement of atoms: Mg14NiSnO16, Mg14CuYO16, Mg14CuNbO16, SrMg14YO16

### Li2MgCr3S6O24
Space group P1 (No. 1), 36 atoms in the conventional cell
Cell: a = 8.213 Å, b = 8.238 Å, c = 8.786 Å, α = 62.52 °, β = 89.67 °, γ = 60.53 °
Li ×1 at 0.8164 0.6089 0.6345
Li ×1 at 0.2353 0.9453 0.6259
Mg ×1 at 0.8383 0.3075 0.5359
Cr ×1 at 0.1525 0.6954 0.4507
Cr ×1 at 0.3607 0.2827 0.0711
Cr ×1 at 0.6409 0.7121 0.9408
S ×1 at 0.9686 0.7813 0.7528
S ×1 at 0.4544 0.5012 0.2434
S ×1 at 0.7488 0.8009 0.2551
S ×1 at 0.2382 0.2253 0.7422
S ×1 at 0.5351 0.4975 0.7480
S ×1 at 0.0565 0.1939 0.2544
O ×1 at 0.9974 0.9599 0.6967
O ×1 at 0.9755 0.7321 0.6068
O ×1 at 0.6494 0.3402 0.3683
O ×1 at 0.9532 0.7361 0.2898
O ×1 at 0.5145 0.3767 0.9218
O ×1 at 0.7756 0.8443 0.7763
O ×1 at 0.3290 0.6480 0.3043
O ×1 at 0.6205 0.0181 0.2324
O ×1 at 0.6975 0.8074 0.0950
O ×1 at 0.9085 0.3855 0.0915
O ×1 at 0.3672 0.3865 0.2305
O ×1 at 0.7286 0.6415 0.4112
O ×1 at 0.2744 0.3806 0.5999
O ×1 at 0.6207 0.6143 0.7600
O ×1 at 0.1211 0.5853 0.9156
O ×1 at 0.3058 0.1894 0.9152
O ×1 at 0.3482 0.0190 0.7470
O ×1 at 0.6535 0.3542 0.6873
O ×1 at 0.2543 0.1279 0.2335
O ×1 at 0.4596 0.6383 0.0655
O ×1 at 0.0290 0.3084 0.7028
O ×1 at 0.3371 0.6778 0.6153
O ×1 at 0.0466 0.2292 0.4061
O ×1 at 0.0338 0.0110 0.3035
Volume 439.9 Å³ per formula unit, formation energy -1.913 eV/atom

### LiMgCr3S6O24
Space group P-1 (No. 2), 70 atoms in the conventional cell
Cell: a = 8.133 Å, b = 8.758 Å, c = 11.931 Å, α = 96.06 °, β = 90.12 °, γ = 90.09 °
Li ×2 at 0.3441 0.2823 0.9076
Mg ×2 at 0.4987 0.2121 0.1451
Cr ×2 at 0.9979 0.3057 0.8433
Cr ×2 at 0.9970 0.7149 0.6458
Cr ×2 at 0.5001 0.8059 0.3524
S ×2 at 0.1446 0.6432 0.3965
S ×2 at 0.2114 0.0012 0.7469
S ×2 at 0.3502 0.1422 0.3954
S ×2 at 0.6479 0.1482 0.8936
S ×2 at 0.1373 0.3533 0.1031
S ×2 at 0.7059 0.5039 0.2514
O ×2 at 0.1916 0.6035 0.6954
O ×2 at 0.3132 0.6597 0.3572
O ×2 at 0.0247 0.7048 0.3194
O ×2 at 0.1241 0.7291 0.5075
O ×2 at 0.0648 0.9292 0.6934
O ×2 at 0.3431 0.9727 0.3729
O ×2 at 0.3133 0.0551 0.6567
O ×2 at 0.3819 0.0117 0.0953
O ×2 at 0.1609 0.1355 0.8272
O ×2 at 0.7004 0.1021 0.1887
O ×2 at 0.4689 0.1873 0.4860
O ×2 at 0.1839 0.1925 0.4309
O ×2 at 0.8137 0.1650 0.8487
O ×2 at 0.3996 0.2125 0.2971
O ×2 at 0.5240 0.2056 0.8127
O ×2 at 0.6198 0.2445 0.9984
O ×2 at 0.0901 0.2717 0.1986
O ×2 at 0.3005 0.3028 0.0634
O ×2 at 0.0172 0.3194 0.0117
O ×2 at 0.5629 0.4313 0.1979
O ×2 at 0.3401 0.3688 0.6649
O ×2 at 0.1138 0.4798 0.4036
O ×2 at 0.1981 0.4324 0.8416
O ×2 at 0.8517 0.4805 0.8619
Volume 422.6 Å³ per formula unit, formation energy -1.898 eV/atom

### LiMgCr7S12O48
Space group P1 (No. 1), 69 atoms in the conventional cell
Cell: a = 8.098 Å, b = 8.717 Å, c = 14.053 Å, α = 74.40 °, β = 89.98 °, γ = 62.36 °
Li: neighbours 4 O at 1.88–2.05 Å
Mg: neighbours 6 O at 1.98–2.06 Å
Cr: neighbours 6 O at 1.93–2.03 Å
S: neighbours 4 O at 1.43–1.51 Å
O: neighbours 1 S at 1.43–1.51 Å, 0 to 1 Cr at 1.93–2.03 Å, 0 to 1 Mg at 1.98–2.06 Å, 0 to 1 Li at 1.88–2.05 Å
Volume 837.4 Å³ per formula unit, formation energy -1.843 eV/atom

### LiMgCr3S6O24
Space group P1 (No. 1), 35 atoms in the conventional cell
Cell: a = 8.147 Å, b = 8.167 Å, c = 8.726 Å, α = 90.39 °, β = 117.75 °, γ = 119.56 °
Li ×1 at 0.5947 0.4163 0.3587
Mg ×1 at 0.2895 0.1453 0.4500
Cr ×1 at 0.7076 0.3474 0.0617
Cr ×1 at 0.2880 0.6460 0.9291
Cr ×1 at 0.6997 0.8511 0.5515
S ×1 at 0.2139 0.4730 0.2535
S ×1 at 0.2106 0.2513 0.7519
S ×1 at 0.5006 0.9575 0.7520
S ×1 at 0.5044 0.0367 0.2498
S ×1 at 0.7809 0.7416 0.2471
S ×1 at 0.7911 0.5432 0.7460
O ×1 at 0.6322 0.1041 0.9313
O ×1 at 0.7946 0.4944 0.9074
O ×1 at 0.2882 0.3387 0.2913
O ×1 at 0.3740 0.6594 0.4056
O ×1 at 0.2669 0.2915 0.6156
O ×1 at 0.6643 0.9863 0.7068
O ×1 at 0.4044 0.2893 0.9272
O ×1 at 0.9964 0.3820 0.2336
O ×1 at 0.0273 0.0437 0.6985
O ×1 at 0.3903 0.7580 0.7689
O ×1 at 0.1419 0.3791 0.7803
O ×1 at 0.3339 0.9836 0.6162
O ×1 at 0.6778 0.0150 0.3901
O ×1 at 0.8429 0.6049 0.2288
O ×1 at 0.6255 0.2411 0.2384
O ×1 at 0.9592 0.9442 0.3008
O ×1 at 0.0128 0.6327 0.7731
O ×1 at 0.5818 0.6907 0.0748
O ×1 at 0.3494 0.0193 0.2963
O ×1 at 0.7239 0.7002 0.3899
O ×1 at 0.6322 0.3658 0.5866
O ×1 at 0.7293 0.6866 0.7144
O ×1 at 0.1928 0.5127 0.0847
O ×1 at 0.3871 0.8982 0.0726
Volume 425.3 Å³ per formula unit, formation energy -1.896 eV/atom

### Li4Mn2Cr3Nb3O16
Space group P1 (No. 1), 28 atoms in the conventional cell
Cell: a = 5.953 Å, b = 5.955 Å, c = 9.865 Å, α = 89.78 °, β = 89.92 °, γ = 60.99 °
Li ×1 at 0.3219 0.3305 0.9076
Li ×1 at 0.0028 0.9887 0.0039
Li ×1 at 0.9743 0.9933 0.4908
Li ×1 at 0.6685 0.6649 0.3624
Mn ×1 at 0.3442 0.3517 0.4813
Mn ×1 at 0.6723 0.6756 0.0178
Nb ×1 at 0.1732 0.1716 0.2179
Nb ×1 at 0.3347 0.8599 0.7018
Nb ×1 at 0.8044 0.3390 0.7314
Cr ×1 at 0.1726 0.6651 0.2142
Cr ×1 at 0.6674 0.1704 0.2133
Cr ×1 at 0.8417 0.8200 0.7170
O ×1 at 0.1603 0.6932 0.6085
O ×1 at 0.4882 0.4845 0.3251
O ×1 at 0.3350 0.3338 0.1054
O ×1 at 0.0023 0.0001 0.3137
O ×1 at 0.0055 0.9952 0.8181
O ×1 at 0.6922 0.1497 0.6103
O ×1 at 0.0321 0.4811 0.3296
O ×1 at 0.4825 0.0313 0.3304
O ×1 at 0.8492 0.8466 0.1088
O ×1 at 0.1518 0.1626 0.6029
O ×1 at 0.5154 0.9600 0.8278
O ×1 at 0.9715 0.5003 0.8262
O ×1 at 0.6678 0.6577 0.6091
O ×1 at 0.3126 0.8524 0.1044
O ×1 at 0.5003 0.5114 0.8265
O ×1 at 0.8551 0.3089 0.1016
Volume 305.8 Å³ per formula unit, formation energy -2.480 eV/atom

### Li10Ni3Mn3Cr2O16
Space group Cm (No. 8), 68 atoms in the conventional cell
Cell: a = 10.113 Å, b = 5.833 Å, c = 9.583 Å, β = 91.33 °
Li ×4 at 0.3992 0.7839 0.0546
Li ×2 at 0.3304 0.0000 0.2654
Li ×2 at 0.1968 0.0000 0.0413
Li ×2 at 0.4924 0.5000 0.9813
Li ×2 at 0.3069 0.5000 0.5509
Li ×2 at 0.1669 0.5000 0.7663
Li ×4 at 0.1075 0.2920 0.5391
Li ×2 at 0.4951 0.5000 0.4808
Mn ×4 at 0.4144 0.7561 0.7803
Mn ×2 at 0.3213 0.5000 0.2802
Cr ×2 at 0.1566 0.5000 0.0251
Cr ×2 at 0.3294 0.0000 0.5214
Ni ×2 at 0.1650 0.0000 0.7787
Ni ×4 at 0.0765 0.2510 0.2803
O ×4 at 0.4017 0.7395 0.3977
O ×2 at 0.4966 0.0000 0.6381
O ×2 at 0.4781 0.5000 0.1716
O ×2 at 0.3387 0.0000 0.8923
O ×2 at 0.4854 0.5000 0.6754
O ×4 at 0.2605 0.7657 0.6553
O ×2 at 0.3202 0.5000 0.9120
O ×4 at 0.2415 0.2710 0.1574
O ×2 at 0.1600 0.0000 0.4150
O ×2 at 0.1719 0.5000 0.3948
O ×4 at 0.0740 0.2498 0.9035
O ×2 at 0.0028 0.5000 0.1513
Volume 282.6 Å³ per formula unit, formation energy -1.993 eV/atom

### Li4Ni3Mn2CrP6O24
Space group P1 (No. 1), 40 atoms in the conventional cell
Cell: a = 8.218 Å, b = 8.352 Å, c = 8.477 Å, α = 92.79 °, β = 115.96 °, γ = 119.31 °
Li ×1 at 0.1003 0.7234 0.1719
Li ×1 at 0.9238 0.2926 0.8219
Li ×1 at 0.4188 0.5519 0.6381
Li ×1 at 0.1973 0.9343 0.8676
Mn ×1 at 0.8600 0.9940 0.0326
Mn ×1 at 0.9126 0.4720 0.4435
Cr ×1 at 0.7283 0.8549 0.5708
Ni ×1 at 0.2938 0.1534 0.4377
Ni ×1 at 0.6982 0.3386 0.0412
Ni ×1 at 0.3200 0.6636 0.9553
P ×1 at 0.5178 0.0500 0.2717
P ×1 at 0.2181 0.4601 0.2495
P ×1 at 0.8113 0.7568 0.2567
P ×1 at 0.2069 0.2432 0.7407
P ×1 at 0.7879 0.5406 0.7485
P ×1 at 0.4841 0.9501 0.7341
O ×1 at 0.6979 0.1371 0.9013
O ×1 at 0.3709 0.2052 0.8746
O ×1 at 0.4444 0.1717 0.3236
O ×1 at 0.8497 0.5360 0.9443
O ×1 at 0.6240 0.9900 0.4287
O ×1 at 0.6908 0.1943 0.2317
O ×1 at 0.1428 0.2483 0.2406
O ×1 at 0.0741 0.5062 0.2879
O ×1 at 0.1451 0.1789 0.5381
O ×1 at 0.7470 0.5471 0.2190
O ×1 at 0.9944 0.1202 0.7470
O ×1 at 0.5399 0.4083 0.6230
O ×1 at 0.4542 0.5998 0.4086
O ×1 at 0.0172 0.8870 0.2412
O ×1 at 0.2824 0.4571 0.7817
O ×1 at 0.8624 0.8188 0.4514
O ×1 at 0.9062 0.4786 0.6862
O ×1 at 0.8700 0.7536 0.7560
O ×1 at 0.3165 0.8204 0.7828
O ×1 at 0.3783 0.9922 0.5641
O ×1 at 0.1845 0.4724 0.0608
O ×1 at 0.5901 0.8407 0.7191
O ×1 at 0.6443 0.7861 0.1082
O ×1 at 0.3165 0.8703 0.0984
Volume 429.8 Å³ per formula unit, formation energy -2.304 eV/atom

---

Relaxed crystal structure (±3 kJ/mol per atom)

Li5Mn5Cr2O12
Space group C2 (No. 5), 48 atoms in the conventional cell
Cell: a = 5.108 Å, b = 8.816 Å, c = 9.860 Å, β = 100.01 °
Li ×4 at 0.7501 0.0835 0.7452
Li ×4 at 0.7491 0.9245 0.2579
Li ×2 at 0.5000 0.5860 0.5000
Mn ×2 at 0.5000 0.4143 0.0000
Mn ×4 at 0.2574 0.7464 0.2550
Mn ×2 at 0.5000 0.0715 0.0000
Mn ×2 at 0.5000 0.9257 0.5000
Cr ×2 at 0.5000 0.2572 0.5000
Cr ×2 at 0.5000 0.7403 0.0000
O ×4 at 0.1488 0.9149 0.3877
O ×4 at 0.6304 0.2287 0.8877
O ×4 at 0.6080 0.0864 0.3882
O ×4 at 0.6010 0.9097 0.8845
O ×4 at 0.6341 0.7723 0.3896
O ×4 at 0.1099 0.0862 0.8728
Volume 218.6 Å³ per formula unit, formation energy -5114 kJ/mol